Crystal structures of MgSb2P2O10 (computed, from a machine-learned potential, ±2 kcal/mol)

A) P1, 193.8 Å³ per formula unit, relative energy 0.0 kcal/mol; a = 7.362 Å, b = 7.846 Å, c = 8.528 Å, α = 69.5 °, β = 64.8 °, γ = 62.4 °
   Mg: 4 to 6 O at 1.88–2.16 Å
   Sb: 4 to 5 O at 1.88–2.26 Å
   P: 4 O at 1.48–1.58 Å
   O: 0 to 1 P at 1.48–1.58 Å, 0 to 2 Sb at 1.88–2.26 Å, 0 to 1 Mg at 1.88–2.16 Å

B) P1, 206.2 Å³ per formula unit, relative energy 4.9 kcal/mol; a = 5.346 Å, b = 5.383 Å, c = 7.911 Å, α = 108.2 °, β = 105.3 °, γ = 93.4 °
   Mg: 5 O at 1.94–2.17 Å
   Sb: 3 to 6 O at 1.86–2.16 Å
   P: 4 O at 1.50–1.59 Å
   O: 0 to 1 P at 1.50–1.59 Å, 0 to 1 Mg at 1.94–2.17 Å, 0 to 2 Sb at 1.86–2.16 Å


Crystal structures of MgSb3O7F (±8 kJ/mol)

1) Amm2, 153.4 Å³ per formula unit, energy above the lowest 0.0 kJ/mol; a = 3.875 Å, b = 10.977 Å, c = 7.213 Å
   Mg: 2 F at 2.15 Å, 3 O at 2.17–2.20 Å
   Sb: 5 to 6 O at 1.95–2.39 Å
   O: 2 to 3 Sb at 1.95–2.39 Å, 0 to 1 Mg at 2.17–2.20 Å
   F: 2 Mg at 2.15 Å
2) Pm, 157.2 Å³ per formula unit, energy above the lowest 5.3 kJ/mol; a = 6.497 Å, b = 3.950 Å, c = 6.732 Å, β = 114.5 °
   Mg: 5 O at 2.01–2.08 Å
   Sb: 4 to 6 O at 1.92–2.31 Å, 0 to 1 F at 1.98 Å
   O: 1 to 3 Sb at 1.92–2.31 Å, 0 to 2 Mg at 2.01–2.08 Å
   F: 1 Sb at 1.98 Å


Crystal structures of MgSb4O8 (±2 kcal/mol)

A) P1, 217.2 Å³ per formula unit, relative energy 13.2 kcal/mol; a = 5.823 Å, b = 6.055 Å, c = 7.062 Å, α = 106.8 °, β = 98.7 °, γ = 108.8 °
   Mg: 5 O at 1.95–2.13 Å
   Sb: 3 to 6 O at 1.93–2.22 Å
   O: 2 Sb at 1.93–2.22 Å, 0 to 1 Mg at 1.95–2.13 Å
B) Cm, 187.5 Å³ per formula unit, relative energy 0.0 kcal/mol; a = 13.268 Å, b = 3.153 Å, c = 9.245 Å, β = 104.2 °
   Mg: 7 O at 2.06–2.42 Å
   Sb: 4 to 6 O at 1.95–2.43 Å
   O: 2 to 3 Sb at 1.95–2.43 Å, 0 to 2 Mg at 2.06–2.42 Å
C) Cm, 192.0 Å³ per formula unit, relative energy 21.6 kcal/mol; a = 16.096 Å, b = 3.188 Å, c = 8.158 Å, β = 113.5 °
   Mg: 6 O at 1.94–2.37 Å
   Sb: 3 to 6 O at 1.92–2.27 Å
   O: 1 to 3 Sb at 1.92–2.27 Å, 0 to 2 Mg at 1.94–2.37 Å